Polymorphs of VH8P2N2O8 (computed, machine-learned potential, ±3 kcal/mol)

a) P4bm, 195.8 Å³ per formula unit, energy above the lowest 1.7 kcal/mol
   V: 5 O at 1.59–1.98 Å
   P: 4 O at 1.50–1.61 Å
   H: 1 N at 1.02–1.04 Å
   N: 4 H at 1.02–1.04 Å
   O: 0 to 1 V at 1.59–1.98 Å, 0 to 2 P at 1.50–1.61 Å

b) Pba2, 194.8 Å³ per formula unit, energy above the lowest 0.0 kcal/mol
   V: 5 O at 1.59–1.99 Å
   P: 4 O at 1.49–1.61 Å
   H: 1 N at 1.02–1.04 Å
   N: 4 H at 1.02–1.04 Å
   O: 0 to 1 V at 1.59–1.99 Å, 0 to 2 P at 1.49–1.61 Å

---

Polymorphs of VI3 (±0.6 kcal/mol)

a) P2_1/m, 133.7 Å³ per formula unit, energy above the lowest 0.0 kcal/mol; a = 7.734 Å, b = 3.651 Å, c = 9.650 Å, β = 101.2 °
   V (0.803, 0.750, 0.221): 6 I at 2.77 Å
   I (0.749, 0.250, 0.001): 2 V at 2.77 Å
   I (0.601, 0.250, 0.338): 2 V at 2.78 Å
   I (0.067, 0.250, 0.325): 2 V at 2.78 Å

b) P2_1/m, 133.3 Å³ per formula unit, energy above the lowest 0.0 kcal/mol; a = 7.712 Å, b = 3.655 Å, c = 9.646 Å, β = 101.2 °
   V (0.198, 0.750, 0.278): 6 I at 2.77 Å
   I (0.402, 0.250, 0.163): 2 V at 2.78 Å
   I (0.933, 0.250, 0.175): 2 V at 2.78 Å
   I (0.253, 0.250, 0.499): 2 V at 2.77 Å

c) P6_3/mmc, 161.0 Å³ per formula unit, energy above the lowest 4.6 kcal/mol; a = 10.087 Å, c = 3.652 Å
   V (0.333, 0.667, 0.750): 6 I at 2.77 Å
   I (0.214, 0.428, 0.250): 2 V at 2.77 Å

---

Polymorphs of VIr (±1.3 kJ/mol)

A) P4/mmm, 27.3 Å³ per formula unit, energy above the lowest 4.3 kJ/mol
   V: 8 Ir at 2.66 Å, 6 V at 2.73–3.65 Å
   Ir: 8 V at 2.66 Å, 4 Ir at 2.73 Å

B) Cmmm, 27.3 Å³ per formula unit, energy above the lowest 3.4 kJ/mol
   V: 6 to 10 V at 2.54–3.75 Å, 8 Ir at 2.57–2.75 Å
   Ir: 8 V at 2.57–2.75 Å, 5 Ir at 2.75–3.28 Å

C) Cmmm, 27.3 Å³ per formula unit, energy above the lowest 3.5 kJ/mol
   V: 6 to 7 V at 2.61–3.62 Å, 8 Ir at 2.56–2.77 Å
   Ir: 8 V at 2.56–2.77 Å, 4 to 5 Ir at 2.76–3.29 Å

D) Cmcm, 27.3 Å³ per formula unit, energy above the lowest 2.1 kJ/mol
   V: 7 V at 2.50–3.54 Å, 8 Ir at 2.56–2.81 Å
   Ir: 8 V at 2.56–2.81 Å, 5 Ir at 2.78–3.11 Å

E) Cmcm, 27.3 Å³ per formula unit, energy above the lowest 3.4 kJ/mol
   V: 6 to 8 V at 2.54–3.76 Å, 8 Ir at 2.55–2.77 Å
   Ir: 8 V at 2.55–2.77 Å, 4 to 5 Ir at 2.76–3.31 Å

F) C2/m, 27.3 Å³ per formula unit, energy above the lowest 3.4 kJ/mol
   V: 6 to 9 V at 2.55–3.79 Å, 8 Ir at 2.54–2.78 Å
   Ir: 8 V at 2.54–2.78 Å, 5 Ir at 2.74–3.47 Å

G) Cmmm, 27.1 Å³ per formula unit, energy above the lowest 0.0 kJ/mol
   V: 8 V at 2.37–3.67 Å, 8 Ir at 2.64 Å
   Ir: 8 V at 2.64 Å, 5 Ir at 2.80–2.92 Å

---

Polymorphs of VIr3 (±7 meV/atom)

1) Pm-3m, 54.8 Å³ per formula unit, relative energy 24 meV/atom
   V: 12 Ir at 2.69 Å, 6 V at 3.80 Å
   Ir: 8 Ir at 2.69 Å, 4 V at 2.69 Å
2) P6_3/mmc, 54.7 Å³ per formula unit, relative energy 0 meV/atom
   V: 12 Ir at 2.66–2.70 Å, 6 V at 3.80 Å
   Ir: 4 V at 2.66–2.70 Å, 8 Ir at 2.67–2.71 Å